## Relaxed crystal structures (computed, machine-learned potential, ±0.05 eV/atom)

### RbAuF3
Space group Pm-3m (No. 221), 5 atoms in the conventional cell
Cell: a = 4.407 Å
Rb ×1 at 0.5000 0.5000 0.5000; neighbours 12 F at 3.12 Å
Au ×1 at 0.0000 0.0000 0.0000; neighbours 6 F at 2.20 Å
F ×3 at 0.5000 0.0000 0.0000; neighbours 2 Au at 2.20 Å, 4 Rb at 3.12 Å
Volume 85.6 Å³ per formula unit, formation energy -1.618 eV/atom
Same arrangement of atoms: BaFeO3, CuYbO3, BaBiO3, CsEuCl3

---

### Tb2Os3Si5
Space group P4/mnc (No. 128), 40 atoms in the conventional cell
Cell: a = 10.677 Å, c = 5.630 Å
Tb ×8 at 0.7651 0.9269 0.5000; neighbours 9 Si at 2.79–3.14 Å, 7 Os at 3.15–3.65 Å, 4 Tb at 3.71–4.04 Å
Si ×4 at 0.5000 0.5000 0.7466; neighbours 4 Os at 2.48 Å, 4 Tb at 2.99 Å
Si ×8 at 0.9729 0.3198 0.0000; neighbours 4 Os at 2.40–2.46 Å, 2 Si at 2.55 Å, 3 Tb at 2.79–3.00 Å
Si ×8 at 0.6716 0.1716 0.2500; neighbours 3 Os at 2.45–2.59 Å, 2 Si at 2.55 Å, 4 Tb at 3.13 Å
Os ×8 at 0.3532 0.3748 0.5000; neighbours 6 Si at 2.44–2.48 Å, 2 Os at 2.91 Å, 5 Tb at 3.15–3.65 Å
Os ×4 at 0.5000 0.0000 0.7500; neighbours 6 Si at 2.40–2.59 Å, 2 Os at 2.81 Å, 4 Tb at 3.26 Å
Volume 160.4 Å³ per formula unit, formation energy -0.719 eV/atom
Same arrangement of atoms: Tb2Mn3Si5, Ce2Re3Si5, U2Mn3Si5, Pr2Re3Si5

---

### FeO
Space group Fm-3m (No. 225), 8 atoms in the conventional cell
Cell: a = 4.289 Å
Fe ×4 at 0.0000 0.5000 0.0000; neighbours 6 O at 2.14 Å
O ×4 at 0.0000 0.5000 0.5000; neighbours 6 Fe at 2.14 Å
Volume 19.7 Å³ per formula unit, formation energy -1.366 eV/atom
Same arrangement of atoms: CaS, SmSe, BaSe, ZrS